Crystal structures (computed, machine-learned potential, ±0.03 eV per atom)

### Sr2LaCl7
Space group P2_1/c (No. 14), 40 atoms in the conventional cell
Cell: a = 7.272 Å, b = 13.703 Å, c = 10.743 Å, β = 98.45 °
Sr ×4 at 0.2064 0.5769 0.6617; neighbours 8 Cl at 2.90–3.36 Å
Sr ×4 at 0.3068 0.9090 0.6176; neighbours 7 Cl at 2.84–3.22 Å
La ×4 at 0.2795 0.2423 0.5741; neighbours 8 Cl at 2.85–3.03 Å
Cl ×4 at 0.6638 0.1909 0.6125; neighbours 1 La at 2.85 Å, 2 Sr at 2.86–2.92 Å
Cl ×4 at 0.4852 0.4250 0.6316; neighbours 2 Sr at 2.90–2.96 Å, 1 La at 2.94 Å
Cl ×4 at 0.0109 0.3953 0.5955; neighbours 1 La at 2.90 Å, 2 Sr at 2.90–3.00 Å
Cl ×4 at 0.6908 0.9392 0.5780; neighbours 3 Sr at 2.92–3.36 Å, 1 La at 3.00 Å
Cl ×4 at 0.0974 0.0806 0.6754; neighbours 1 La at 2.88 Å, 2 Sr at 2.92–3.01 Å
Cl ×4 at 0.5536 0.7128 0.6526; neighbours 2 La at 2.94–3.03 Å, 2 Sr at 3.15–3.22 Å
Cl ×4 at 0.0224 0.7683 0.6285; neighbours 2 Sr at 2.84–2.94 Å, 1 La at 2.86 Å
Volume 264.7 Å³ per formula unit, formation energy -27.96 eV per formula unit

---

### SnWO4
Space group P2_13 (No. 198), 24 atoms in the conventional cell
Cell: a = 7.270 Å
Sn ×4 at 0.3425 0.3425 0.3425; neighbours 6 O at 2.18–2.80 Å
W ×4 at 0.6634 0.6634 0.6634; neighbours 4 O at 1.76–1.78 Å
O ×12 at 0.1326 0.7221 0.5510; neighbours 1 W at 1.78 Å, 1 Sn at 2.18 Å
O ×4 at 0.8034 0.8034 0.8034; neighbours 1 W at 1.76 Å, 3 Sn at 2.80 Å
Volume 96.0 Å³ per formula unit, formation energy -11.66 eV per formula unit